# Crystal structure (calculated, machine-learned potential, ±0.7 kcal/mol per atom)

Ni2S3O12
Space group P2_1/c (No. 14), 68 atoms in the conventional cell
Cell: a = 8.143 Å, b = 8.260 Å, c = 13.529 Å, β = 125.49 °
Ni ×4 at 0.8708 0.9684 0.1156; neighbours 6 O at 1.84–2.18 Å
Ni ×4 at 0.3694 0.0296 0.6172; neighbours 6 O at 1.87–2.03 Å
S ×4 at 0.0590 0.7547 0.5101; neighbours 4 O at 1.44–1.50 Å
S ×4 at 0.7615 0.6241 0.1526; neighbours 4 O at 1.45–1.49 Å
S ×4 at 0.4782 0.8753 0.8584; neighbours 4 O at 1.45–1.49 Å
O ×4 at 0.1008 0.1281 0.5539; neighbours 1 S at 1.44 Å, 1 Ni at 2.00 Å
O ×4 at 0.6376 0.1283 0.0914; neighbours 1 S at 1.45 Å, 1 Ni at 2.18 Å
O ×4 at 0.9261 0.3189 0.3871; neighbours 1 S at 1.46 Å, 1 Ni at 2.08 Å
O ×4 at 0.3569 0.4229 0.8036; neighbours 1 S at 1.45 Å, 1 Ni at 2.03 Å
O ×4 at 0.0153 0.6356 0.4151; neighbours 1 S at 1.49 Å, 1 Ni at 1.84 Å
O ×4 at 0.7964 0.8015 0.1755; neighbours 1 S at 1.49 Å, 1 Ni at 1.87 Å
O ×4 at 0.6491 0.5959 0.0221; neighbours 1 S at 1.46 Å, 1 Ni at 1.88 Å
O ×4 at 0.3766 0.9905 0.7559; neighbours 1 S at 1.48 Å, 1 Ni at 1.87 Å
O ×4 at 0.4827 0.7186 0.8058; neighbours 1 S at 1.49 Å, 1 Ni at 1.88 Å
O ×4 at 0.2575 0.8270 0.5511; neighbours 1 S at 1.50 Å, 1 Ni at 1.87 Å
O ×4 at 0.9531 0.5311 0.2152; neighbours 1 S at 1.49 Å, 1 Ni at 1.94 Å
O ×4 at 0.6900 0.9267 0.9475; neighbours 1 S at 1.48 Å, 1 Ni at 1.89 Å
Volume 185.2 Å³ per formula unit, formation energy -495 kcal/mol

# Crystal structures (±0.03 eV per atom)

### NiS2O8
Space group R3 (No. 146), 99 atoms in the conventional cell
Cell: a = 8.405 Å, c = 22.172 Å
Ni ×3 at 0.6667 0.3333 0.9757
Ni ×3 at 0.6667 0.3333 0.6905
Ni ×3 at 0.3333 0.6667 0.8166
S ×9 at 0.0378 0.3940 0.9158
S ×9 at 0.0106 0.7099 0.7466
O ×9 at 0.1984 0.2087 0.6919
O ×9 at 0.1072 0.2593 0.9119
O ×9 at 0.1056 0.5254 0.8671
O ×9 at 0.8412 0.3033 0.9199
O ×9 at 0.1936 0.7517 0.7624
O ×9 at 0.9136 0.7455 0.7976
O ×9 at 0.8793 0.5087 0.7446
O ×9 at 0.5308 0.6570 0.9749
Volume 150.7 Å³ per formula unit, formation energy -11.85 eV per formula unit
Same arrangement of atoms: MnS2O8, TiS2O8, CoS2O8

### NiSO9
Space group P1 (No. 1), 11 atoms in the conventional cell
Cell: a = 3.913 Å, b = 5.619 Å, c = 7.208 Å, α = 78.57 °, β = 81.20 °, γ = 81.94 °
Ni ×1 at 0.1088 0.0099 0.1058
S ×1 at 0.8742 0.5454 0.0654
O ×1 at 0.1430 0.7155 0.9816
O ×1 at 0.1695 0.1855 0.8117
O ×1 at 0.0316 0.3304 0.1964
O ×1 at 0.0538 0.8601 0.5044
O ×1 at 0.4577 0.2832 0.7574
O ×1 at 0.5129 0.3753 0.5858
O ×1 at 0.6601 0.6938 0.2363
O ×1 at 0.7771 0.8493 0.6040
O ×1 at 0.6034 0.9555 0.1513
Volume 152.5 Å³ per formula unit, formation energy -3.36 eV per formula unit

### Ni2S3O12
Space group C2/c (No. 15), 68 atoms in the conventional cell
Cell: a = 12.585 Å, b = 8.347 Å, c = 8.563 Å, β = 113.66 °
Ni ×8 at 0.1205 0.2341 0.5106
S ×8 at 0.1472 0.5928 0.6895
S ×4 at 0.0000 0.0451 0.7500
O ×8 at 0.4007 0.4432 0.6478
O ×8 at 0.2076 0.6490 0.5801
O ×8 at 0.1748 0.4216 0.6855
O ×8 at 0.2051 0.6546 0.8648
O ×8 at 0.0341 0.1465 0.6392
O ×8 at 0.0262 0.6290 0.6181
Volume 206.0 Å³ per formula unit, formation energy -20.59 eV per formula unit

### NiSb2O4
Space group P4_2/mbc (No. 135), 28 atoms in the conventional cell
Cell: a = 8.351 Å, c = 5.902 Å
Ni ×4 at 0.5000 0.0000 0.2500
Sb ×8 at 0.6639 0.6718 0.0000
O ×8 at 0.0978 0.6391 0.5000
O ×8 at 0.3238 0.8238 0.2500
Volume 102.9 Å³ per formula unit, formation energy -10.12 eV per formula unit
Same arrangement of atoms: CuSb2O4, NiAs2O4, ZnSb2O4, FeSb2O4

### NiSbO3
Space group R3m (No. 160), 15 atoms in the conventional cell
Cell: a = 5.438 Å, c = 6.791 Å
Ni ×3 at 0.3333 0.6667 0.1665
Sb ×3 at 0.3333 0.6667 0.7574
O ×9 at 0.6888 0.8444 0.3030
Volume 58.0 Å³ per formula unit, formation energy -5.46 eV per formula unit
Same arrangement of atoms: CoSbO3, BiPtO3

### Ni2Sb2O7
Space group Fd-3m (No. 227), 88 atoms in the conventional cell, origin choice 2
Cell: a = 9.975 Å
Ni ×16 at 0.0000 0.7500 0.7500
Sb ×16 at 0.0000 0.7500 0.2500
O ×48 at 0.8750 0.8750 0.5798
O ×8 at 0.1250 0.6250 0.6250
Volume 124.1 Å³ per formula unit, formation energy -14.66 eV per formula unit